Crystal structures (calculated, from a machine-learned potential, ±0.05 eV per atom)

### Ba6Cu34S27
Space group P1 (No. 1), 67 atoms in the conventional cell
Cell: a = 9.137 Å, b = 12.435 Å, c = 12.519 Å, α = 113.98 °, β = 104.08 °, γ = 104.00 °
Ba: neighbours 9 S at 3.09–3.99 Å
Cu: neighbours 3 to 4 S at 2.22–2.94 Å
S: neighbours 0 to 6 Cu at 2.22–2.94 Å, 1 to 6 Ba at 3.09–3.99 Å, 0 to 1 S at 2.14 Å
Volume 1163.6 Å³ per formula unit, formation energy -46.36 eV per formula unit

### NaH5P2O6
Space group Cc (No. 9), 56 atoms in the conventional cell
Cell: a = 10.188 Å, b = 5.853 Å, c = 9.523 Å, β = 90.99 °
Na ×4; neighbours 6 O at 2.34–2.46 Å
P ×4; neighbours 1 H at 1.38 Å, 3 O at 1.49–1.56 Å
P ×4; neighbours 1 H at 1.39 Å, 3 O at 1.50–1.58 Å
H ×4; neighbours 1 P at 1.38 Å
H ×4; neighbours 1 P at 1.39 Å
H ×4; neighbours 1 O at 1.02 Å
H ×4; neighbours 1 O at 1.04 Å
H ×4; neighbours 1 O at 1.00 Å
O ×4; neighbours 1 H at 1.02 Å, 1 P at 1.56 Å, 1 Na at 2.46 Å
O ×4; neighbours 1 H at 1.04 Å, 1 P at 1.55 Å, 1 Na at 2.43 Å
O ×4; neighbours 1 P at 1.49 Å, 1 Na at 2.36 Å
O ×4; neighbours 1 P at 1.51 Å, 1 Na at 2.34 Å
O ×4; neighbours 1 P at 1.50 Å, 1 Na at 2.35 Å
O ×4; neighbours 1 H at 1.00 Å, 1 P at 1.58 Å, 1 Na at 2.40 Å
Volume 141.9 Å³ per formula unit, formation energy -23.00 eV per formula unit

### Pt3Al
Space group P4/mbm (No. 127), 16 atoms in the conventional cell
Cell: a = 5.429 Å, c = 7.842 Å
Al ×4; neighbours 12 Pt at 2.54–3.16 Å
Pt ×4; neighbours 4 Al at 2.63–2.69 Å, 8 Pt at 2.71–2.77 Å
Pt ×4; neighbours 4 Al at 2.72 Å, 8 Pt at 2.76 Å
Pt ×4; neighbours 4 Al at 2.54–3.16 Å, 9 Pt at 2.76–2.92 Å
Volume 57.8 Å³ per formula unit, formation energy -2.73 eV per formula unit
Same arrangement of atoms: Pt3Ga

### LiMnOF2
Space group C2/c (No. 15), 40 atoms in the conventional cell
Cell: a = 9.066 Å, b = 5.360 Å, c = 9.250 Å, β = 115.67 °
Li ×8; neighbours 3 F at 1.88–2.19 Å, 2 O at 2.01–2.04 Å
Mn ×4; neighbours 2 O at 1.85 Å, 4 F at 1.98–2.11 Å
Mn ×4; neighbours 2 O at 1.82 Å, 4 F at 1.94–2.30 Å
O ×8; neighbours 2 Mn at 1.82–1.85 Å, 2 Li at 2.01–2.04 Å
F ×8; neighbours 1 Li at 1.88 Å, 2 Mn at 1.98–2.30 Å
F ×8; neighbours 2 Mn at 1.94–2.11 Å, 2 Li at 2.12–2.19 Å
Volume 50.6 Å³ per formula unit, formation energy -13.07 eV per formula unit

### Ca3MnN3
Space group Cmcm (No. 63), 28 atoms in the conventional cell
Cell: a = 8.391 Å, b = 10.223 Å, c = 4.990 Å
Ca ×8; neighbours 5 N at 2.41–2.75 Å
Ca ×4; neighbours 5 N at 2.38–2.58 Å
Mn ×4; neighbours 3 N at 1.79 Å
N ×8; neighbours 1 Mn at 1.79 Å, 5 Ca at 2.48–2.75 Å
N ×4; neighbours 1 Mn at 1.80 Å, 5 Ca at 2.38–2.50 Å
Volume 107.0 Å³ per formula unit, formation energy -6.10 eV per formula unit

### Li3Dy3Te2O12
Space group Ia-3d (No. 230), 160 atoms in the conventional cell
Cell: a = 12.247 Å
Li ×24; neighbours 4 O at 1.88 Å
Dy ×24; neighbours 8 O at 2.35–2.45 Å
Te ×16; neighbours 6 O at 1.92 Å
O ×96; neighbours 1 Li at 1.88 Å, 1 Te at 1.92 Å, 2 Dy at 2.35–2.45 Å
Volume 229.6 Å³ per formula unit, formation energy -52.79 eV per formula unit
Same arrangement of atoms: Y3Sc2Ga3O12, Y3Sc2Al3O12, Lu3Sc3Al2O12, Mg3Al2Si3O12

### LaFeO3
Space group Pnma (No. 62), 20 atoms in the conventional cell
Cell: a = 5.562 Å, b = 7.820 Å, c = 5.523 Å
La ×4; neighbours 12 O at 2.41–3.31 Å
Fe ×4; neighbours 6 O at 2.00 Å
O ×8; neighbours 2 Fe at 2.00 Å, 4 La at 2.44–3.31 Å
O ×4; neighbours 2 Fe at 2.00 Å, 4 La at 2.41–3.15 Å
Volume 60.1 Å³ per formula unit, formation energy -14.21 eV per formula unit

### Na7ZnGa3P6O24
Space group P1 (No. 1), 123 atoms in the conventional cell
Cell: a = 8.708 Å, b = 8.709 Å, c = 21.164 Å, α = 89.98 °, β = 89.56 °, γ = 60.03 °
Na: neighbours 6 to 8 O at 2.29–3.02 Å
Zn: neighbours 6 O at 1.96–2.22 Å
Ga: neighbours 6 O at 1.87–2.07 Å
P: neighbours 4 O at 1.51–1.56 Å
O: neighbours 1 P at 1.51–1.56 Å, 0 to 1 Zn at 1.96–2.22 Å, 1 to 3 Na at 2.29–3.02 Å, 0 to 1 Ga at 1.87–2.07 Å
Volume 463.4 Å³ per formula unit, formation energy -102.01 eV per formula unit